## Relaxed crystal structures (calculated, ±1.2 kcal/mol per atom)

### MgGa2
Space group Amm2 (No. 38), 12 atoms in the conventional cell
Cell: a = 4.653 Å, b = 3.176 Å, c = 15.249 Å
Mg ×2 at 0.0000 0.5000 0.3922; neighbours 8 Ga at 2.92–2.97 Å, 4 Mg at 3.14–3.18 Å
Mg ×2 at 0.0000 0.0000 0.2145; neighbours 8 Ga at 2.91–2.93 Å, 4 Mg at 3.14–3.18 Å
Ga ×2 at 0.5000 0.0000 0.0076; neighbours 6 Ga at 2.90 Å, 2 Mg at 2.92 Å
Ga ×2 at 0.5000 0.5000 0.1664; neighbours 6 Ga at 2.90–2.97 Å, 4 Mg at 2.91 Å
Ga ×2 at 0.5000 0.0000 0.3313; neighbours 6 Mg at 2.93–2.97 Å, 2 Ga at 2.97 Å
Ga ×2 at 0.0000 0.5000 0.0532; neighbours 6 Ga at 2.90 Å, 4 Mg at 2.92 Å
Volume 56.3 Å³ per formula unit, formation energy -4 kcal/mol

### Mg2Ga
Space group R32 (No. 155), 18 atoms in the conventional cell
Cell: a = 5.379 Å, c = 14.561 Å
Mg ×9 at 0.0000 0.6705 0.0000; neighbours 4 Ga at 2.99–3.04 Å, 8 Mg at 3.02–3.12 Å
Mg ×3 at 0.3333 0.6667 0.1667; neighbours 6 Mg at 3.02 Å, 6 Ga at 3.11 Å
Ga ×6 at 0.6667 0.3333 0.1680; neighbours 9 Mg at 2.99–3.11 Å
Volume 60.8 Å³ per formula unit, formation energy -4 kcal/mol
Same arrangement of atoms: Mg2Zn

### Mg2Ga
Space group C2/c (No. 15), 12 atoms in the conventional cell
Cell: a = 8.926 Å, b = 5.298 Å, c = 6.135 Å, β = 124.20 °
Mg ×8 at 0.3290 0.9050 0.7498; neighbours 5 Ga at 2.94–3.09 Å, 7 Mg at 3.00–3.23 Å
Ga ×4 at 0.0000 0.0882 0.2500; neighbours 10 Mg at 2.94–3.09 Å
Volume 60.0 Å³ per formula unit, formation energy -5 kcal/mol

---

## Relaxed crystal structure

MgGa
Space group Cmcm (No. 63), 8 atoms in the conventional cell
Cell: a = 3.833 Å, b = 9.893 Å, c = 4.156 Å
Mg ×4 at 0.5000 0.3535 0.2500; neighbours 7 Ga at 2.74–2.93 Å, 4 Mg at 3.49 Å
Ga ×4 at 0.0000 0.5770 0.2500; neighbours 2 Ga at 2.58 Å, 7 Mg at 2.74–2.93 Å
Volume 39.4 Å³ per formula unit, formation energy -7 kcal/mol